Crystal structure (calculated, ±0.03 eV per atom)

Er2Mn2O7
Space group Fd-3m (No. 227), 88 atoms in the conventional cell
Cell: a = 9.845 Å
Er ×16; neighbours 8 O at 2.13–2.42 Å
Mn ×16; neighbours 6 O at 1.91 Å
O ×48; neighbours 2 Mn at 1.91 Å, 2 Er at 2.42 Å
O ×8; neighbours 4 Er at 2.13 Å
Volume 119.3 Å³ per formula unit, formation energy -31.97 eV per formula unit